Crystal structures of KC2 (computed, machine-learned potential, ±0.5 kcal/mol)

1) Immm, 58.5 Å³ per formula unit, energy above the lowest 0.0 kcal/mol; a = 3.640 Å, b = 5.392 Å, c = 5.966 Å
   K (0.500, 0.000, 0.500): 8 C at 2.94–3.05 Å, 10 K at 3.64–4.41 Å
   C (0.674, 0.000, 0.000): 1 C at 1.27 Å, 4 K at 2.94–3.05 Å

2) C2/m, 69.7 Å³ per formula unit, energy above the lowest 5.5 kcal/mol; a = 8.145 Å, b = 4.492 Å, c = 8.110 Å, β = 110.1 °
   K (0.699, 0.500, 0.745): 9 C at 2.99–3.15 Å, 11 K at 4.18–4.88 Å
   C (0.071, 0.000, 0.064): 1 C at 1.26 Å, 4 K at 2.99–3.10 Å
   C (0.946, 0.500, 0.540): 1 C at 1.26 Å, 5 K at 3.02–3.15 Å

3) C2/c, 68.0 Å³ per formula unit, energy above the lowest 4.6 kcal/mol; a = 7.648 Å, b = 4.731 Å, c = 7.760 Å, β = 104.3 °
   K (0.500, 0.664, 0.750): 10 C at 3.01–3.16 Å, 12 K at 4.18–5.02 Å
   C (0.296, 0.148, 0.540): 1 C at 1.26 Å, 5 K at 3.01–3.16 Å

4) I4/mmm, 68.8 Å³ per formula unit, energy above the lowest 4.4 kcal/mol; a = 4.329 Å, c = 7.346 Å
   K (0.500, 0.500, 0.000): 10 C at 3.04–3.13 Å, 12 K at 4.33–4.78 Å
   C (0.000, 0.000, 0.914): 1 C at 1.26 Å, 5 K at 3.04–3.13 Å

Isostructural KGC2O6, G = Gd, Dy, Ho, Er, Tm and Lu, C2/c (No. 15) (±0.03 eV per atom)

compound: KGdC2O6, KDyC2O6, KHoC2O6, KErC2O6, KTmC2O6, KLuC2O6
a (Å): 8.439, 8.384, 8.356, 8.350, 8.331, 8.298
b (Å): 9.615, 9.541, 9.512, 9.465, 9.432, 9.379
c (Å): 6.906, 6.878, 6.860, 6.851, 6.825, 6.789
β (°): 110.8, 110.6, 110.5, 110.6, 110.5, 110.2
G–O distance (Å): 2.30, 2.27, 2.26, 2.25, 2.24, 2.22
formation energy (eV per formula unit): -23.77, -23.94, -24.00, -24.04, -23.99, -23.87

Crystal structures of KCO3 (±0.8 kcal/mol)

A) P2_1/c, 74.7 Å³ per formula unit, energy above the lowest 14.0 kcal/mol
   K: 9 O at 2.69–3.30 Å
   C: 3 O at 1.24–1.28 Å
   O: 1 C at 1.24–1.28 Å, 2 to 4 K at 2.69–3.30 Å
B) P2_1/c, 73.3 Å³ per formula unit, energy above the lowest 0.0 kcal/mol
   K: 8 to 9 O at 2.58–3.48 Å
   C: 3 O at 1.23–1.42 Å
   O: 1 C at 1.23–1.42 Å, 0 to 1 O at 1.44 Å, 2 to 4 K at 2.58–3.48 Å
C) P2_1/c, 75.2 Å³ per formula unit, energy above the lowest 12.7 kcal/mol
   K: 9 O at 2.73–3.38 Å
   C: 3 O at 1.24–1.28 Å
   O: 1 C at 1.24–1.28 Å, 2 to 4 K at 2.73–3.38 Å
D) P2_1/c, 68.0 Å³ per formula unit, energy above the lowest 0.1 kcal/mol
   K: 8 O at 2.69–2.98 Å
   C: 3 O at 1.23–1.41 Å
   O: 1 C at 1.23–1.41 Å, 2 to 3 K at 2.69–2.98 Å, 0 to 1 O at 1.46 Å